## Relaxed crystal structures (computed, machine-learned potential, ±1.2 kcal/mol per atom)

### Mg2YbEu
Space group Fm-3m (No. 225), 16 atoms in the conventional cell
Cell: a = 7.997 Å
Yb ×4; neighbours 8 Mg at 3.46 Å, 6 Eu at 4.00 Å
Eu ×4; neighbours 8 Mg at 3.46 Å, 6 Yb at 4.00 Å
Mg ×8; neighbours 4 Eu at 3.46 Å, 4 Yb at 3.46 Å
Volume 127.9 Å³ per formula unit, formation energy −7 kcal/mol
Same arrangement of atoms: ZrNi2In, Be2MnRu, LiHoIn2, HoErAl2

---

### Tm2FeGa8
Space group P4/mmm (No. 123), 11 atoms in the conventional cell
Cell: a = 4.170 Å, c = 10.914 Å
Tm ×2; neighbours 12 Ga at 2.93–2.96 Å, 1 Fe at 3.35 Å, 5 Tm at 4.17–4.21 Å
Ga ×4; neighbours 2 Fe at 2.45 Å, 7 Ga at 2.57–2.95 Å, 2 Tm at 2.93 Å
Ga ×2; neighbours 8 Ga at 2.93–2.96 Å, 4 Tm at 2.95 Å
Ga ×2; neighbours 8 Ga at 2.95–2.96 Å, 4 Tm at 2.96 Å
Fe ×1; neighbours 8 Ga at 2.45 Å, 2 Tm at 3.35 Å
Volume 189.7 Å³ per formula unit, formation energy −128 kcal/mol
Same arrangement of atoms: Sc2CoGa8, Ce2IrIn8, Tb2CoGa8, Ho2CoIn8

---

### GdCrB4
Space group Pbam (No. 55), 24 atoms in the conventional cell
Cell: a = 5.952 Å, b = 11.512 Å, c = 3.468 Å
Gd ×4; neighbours 14 B at 2.63–2.75 Å, 4 Cr at 3.06–3.10 Å, 5 Gd at 3.47–3.77 Å
Cr ×4; neighbours 10 B at 2.26–2.33 Å, 3 Cr at 2.35–3.47 Å, 4 Gd at 3.06–3.10 Å
B ×4; neighbours 3 B at 1.81–1.85 Å, 2 Cr at 2.30 Å, 4 Gd at 2.71–2.74 Å
B ×4; neighbours 3 B at 1.74–1.81 Å, 2 Cr at 2.31 Å, 4 Gd at 2.70–2.73 Å
B ×4; neighbours 3 B at 1.72–1.74 Å, 4 Cr at 2.26 Å, 2 Gd at 2.63 Å
B ×4; neighbours 3 B at 1.74–1.85 Å, 2 Cr at 2.33 Å, 4 Gd at 2.67–2.75 Å
Volume 59.4 Å³ per formula unit, formation energy −91 kcal/mol

---

### K3Ba
Space group Fm-3m (No. 225), 16 atoms in the conventional cell
Cell: a = 10.323 Å
K ×8; neighbours 4 K at 4.47 Å, 4 Ba at 4.47 Å
K ×4; neighbours 8 K at 4.47 Å, 6 Ba at 5.16 Å
Ba ×4; neighbours 14 K at 4.47–5.16 Å
Volume 275.0 Å³ per formula unit, formation energy 11 kcal/mol
Same arrangement of atoms: Li3Sb, ZrSn3, SrMg3